Relaxed crystal structures (calculated, ±1.2 kcal/mol per atom)

RbMg14Cr
Space group Amm2 (No. 38), 32 atoms in the conventional cell
Cell: a = 10.588 Å, b = 6.451 Å, c = 11.355 Å
Rb ×2 at 0.5000 0.5000 0.6874; neighbours 14 Mg at 3.22–4.36 Å, 2 Cr at 3.24 Å
Mg ×2 at 0.0000 0.5000 0.6623; neighbours 12 Mg at 3.11–3.31 Å
Mg ×2 at 0.0000 0.0000 0.6646; neighbours 12 Mg at 3.16–3.35 Å
Mg ×4 at 0.5000 0.7469 0.4317; neighbours 2 Cr at 3.05–3.49 Å, 8 Mg at 3.19–3.49 Å, 2 Rb at 3.22–3.31 Å
Mg ×4 at 0.0000 0.7422 0.4141; neighbours 12 Mg at 3.06–3.37 Å
Mg ×8 at 0.2413 0.7567 0.5780; neighbours 10 Mg at 3.14–3.37 Å, 1 Cr at 3.29 Å, 1 Rb at 3.43 Å
Mg ×4 at 0.2276 0.0000 0.3360; neighbours 11 Mg at 3.06–3.49 Å, 1 Rb at 3.34 Å
Mg ×4 at 0.2652 0.5000 0.3252; neighbours 1 Cr at 3.12 Å, 11 Mg at 3.19–3.37 Å, 2 Rb at 4.36 Å
Cr ×2 at 0.5000 0.0000 0.6585; neighbours 10 Mg at 3.05–3.49 Å, 2 Rb at 3.24 Å
Volume 387.8 Å³ per formula unit, formation energy 78 kcal/mol

---

RbMg14Cr
Space group P-6m2 (No. 187), 16 atoms in the conventional cell
Cell: a = 6.510 Å, c = 10.555 Å
Rb ×1 at 0.0000 0.0000 0.0000; neighbours 12 Mg at 3.26–3.44 Å
Mg ×3 at 0.0103 0.5052 0.0000; neighbours 10 Mg at 3.15–3.41 Å, 2 Rb at 3.26 Å
Mg ×3 at 0.9921 0.4961 0.5000; neighbours 10 Mg at 3.07–3.33 Å, 2 Cr at 3.26 Å
Mg ×6 at 0.1679 0.8321 0.2717; neighbours 1 Cr at 3.06 Å, 10 Mg at 3.07–3.41 Å, 1 Rb at 3.44 Å
Mg ×2 at 0.6667 0.3333 0.2403; neighbours 12 Mg at 3.19–3.30 Å
Cr ×1 at 0.0000 0.0000 0.5000; neighbours 12 Mg at 3.06–3.26 Å
Volume 387.4 Å³ per formula unit, formation energy 76 kcal/mol
Same arrangement of atoms: NaMg14Cu, CaMg14Fe, Mg14ZnSb, Mg14VGa

---

MgCr4S8
Space group R3m (No. 160), 39 atoms in the conventional cell
Cell: a = 6.850 Å, c = 17.018 Å
Mg ×3 at 0.6667 0.3333 0.3312; neighbours 6 S at 2.49 Å
Cr ×3 at 0.3333 0.6667 0.1631; neighbours 6 S at 2.37–2.38 Å
Cr ×9 at 0.9814 0.4907 0.0007; neighbours 6 S at 2.36–2.41 Å
S ×9 at 0.4917 0.9833 0.2493; neighbours 3 Cr at 2.36–2.38 Å, 1 Mg at 2.50 Å
S ×3 at 0.6667 0.3333 0.0851; neighbours 3 Cr at 2.36 Å
S ×3 at 0.0000 0.0000 0.2654; neighbours 3 Cr at 2.39 Å
S ×9 at 0.6530 0.8265 0.0798; neighbours 3 Cr at 2.37–2.41 Å, 1 Mg at 2.49 Å
Volume 230.5 Å³ per formula unit, formation energy -260 kcal/mol
Same arrangement of atoms: ZnCr4S8


Relaxed crystal structures (±0.7 kcal/mol per atom)

MgCr4S8
Space group R3m (No. 160), 39 atoms in the conventional cell
Cell: a = 6.749 Å, c = 17.881 Å
Mg ×3 at 0.3333 0.6667 0.1698; neighbours 6 S at 2.53 Å
Cr ×9 at 0.1569 0.8431 0.3327; neighbours 6 S at 2.35–2.40 Å
Cr ×3 at 0.0000 0.0000 0.0016; neighbours 6 S at 2.36–2.38 Å
S ×9 at 0.5007 0.4993 0.2598; neighbours 3 Cr at 2.36–2.40 Å, 1 Mg at 2.53 Å
S ×9 at 0.1670 0.3339 0.0779; neighbours 3 Cr at 2.36–2.38 Å, 1 Mg at 2.55 Å
S ×3 at 0.0000 0.0000 0.2507; neighbours 3 Cr at 2.35 Å
S ×3 at 0.6667 0.3333 0.0663; neighbours 3 Cr at 2.38 Å
Volume 235.1 Å³ per formula unit, formation energy −264 kcal/mol

MgCrS2
Space group P4/mmm (No. 123), 4 atoms in the conventional cell
Cell: a = 3.615 Å, c = 5.116 Å
Mg ×1 at 0.5000 0.5000 0.5000; neighbours 6 S at 2.56 Å
Cr ×1 at 0.0000 0.0000 0.0000; neighbours 6 S at 2.56 Å
S ×1 at 0.0000 0.0000 0.5000; neighbours 4 Mg at 2.56 Å, 2 Cr at 2.56 Å
S ×1 at 0.5000 0.5000 0.0000; neighbours 4 Cr at 2.56 Å, 2 Mg at 2.56 Å
Volume 66.9 Å³ per formula unit, formation energy −113 kcal/mol

MgCr4S10
Space group Pm (No. 6), 15 atoms in the conventional cell
Cell: a = 5.849 Å, b = 4.298 Å, c = 13.730 Å, β = 90.87 °
Mg ×1 at 0.5032 0.0000 0.7983; neighbours 4 S at 2.43–2.53 Å
Cr ×1 at 0.0764 0.5000 0.1379; neighbours 5 S at 1.99–2.34 Å
Cr ×1 at 0.8696 0.0000 0.3414; neighbours 5 S at 1.99–2.33 Å
Cr ×1 at 0.9191 0.0000 0.6388; neighbours 5 S at 2.12–2.41 Å
Cr ×1 at 0.0473 0.5000 0.8372; neighbours 5 S at 2.26–2.37 Å
S ×1 at 0.9491 0.0000 0.1758; neighbours 3 Cr at 2.33 Å
S ×1 at 0.9964 0.5000 0.3046; neighbours 3 Cr at 2.33 Å
S ×1 at 0.0688 0.5000 0.6649; neighbours 3 Cr at 2.35–2.37 Å
S ×1 at 0.9348 0.0000 0.8142; neighbours 3 Cr at 2.27–2.41 Å, 1 Mg at 2.53 Å
S ×1 at 0.4254 0.5000 0.8739; neighbours 1 Cr at 2.26 Å, 2 Mg at 2.43 Å
S ×1 at 0.5593 0.0000 0.6204; neighbours 1 Cr at 2.12 Å, 1 Mg at 2.47 Å
S ×1 at 0.5330 0.0000 0.3585; neighbours 1 Cr at 1.99 Å
S ×1 at 0.0290 0.0000 0.4824; neighbours 2 Cr at 2.14–2.25 Å
S ×1 at 0.9253 0.5000 0.9974; neighbours 2 Cr at 2.11–2.32 Å
S ×1 at 0.4133 0.5000 0.1209; neighbours 1 Cr at 1.99 Å
Volume 345.1 Å³ per formula unit, formation energy −140 kcal/mol